Crystal structure (computed, ±0.05 eV/atom)

### MgH2C2O4
Space group P2_1/c (No. 14), 108 atoms in the conventional cell
Cell: a = 11.289 Å, b = 9.811 Å, c = 18.170 Å, β = 127.04 °
Mg ×4 at 0.5701 0.8876 0.3097; neighbours 6 O at 2.02–2.11 Å
Mg ×4 at 0.6213 0.5777 0.3652; neighbours 6 O at 2.05–2.09 Å
Mg ×2 at 0.5000 0.5000 0.5000; neighbours 6 O at 2.05–2.11 Å
Mg ×2 at 0.0000 0.5000 0.5000; neighbours 6 O at 2.04–2.10 Å
H ×4 at 0.8026 0.9586 0.2731; neighbours 1 C at 1.10 Å
H ×4 at 0.5058 0.2495 0.8740; neighbours 1 C at 1.09 Å
H ×4 at 0.2349 0.8333 0.9239; neighbours 1 C at 1.09 Å
H ×4 at 0.2553 0.7927 0.2370; neighbours 1 C at 1.10 Å
H ×4 at 0.5232 0.8975 0.4590; neighbours 1 C at 1.10 Å
H ×4 at 0.0048 0.2944 0.0080; neighbours 1 C at 1.09 Å
C ×4 at 0.4716 0.2878 0.0502; neighbours 1 H at 1.10 Å, 2 O at 1.24–1.28 Å
C ×4 at 0.2329 0.8661 0.1843; neighbours 1 H at 1.10 Å, 2 O at 1.23–1.27 Å
C ×4 at 0.7713 0.3984 0.5297; neighbours 1 H at 1.09 Å, 2 O at 1.23–1.28 Å
C ×4 at 0.8760 0.7751 0.4447; neighbours 1 H at 1.09 Å, 2 O at 1.24–1.28 Å
C ×4 at 0.4993 0.1694 0.3303; neighbours 1 H at 1.09 Å, 2 O at 1.24–1.27 Å
C ×4 at 0.3080 0.4835 0.2894; neighbours 1 H at 1.10 Å, 2 O at 1.24–1.27 Å
O ×4 at 0.3419 0.5265 0.5250; neighbours 1 C at 1.28 Å, 2 Mg at 2.05–2.11 Å
O ×4 at 0.5171 0.7924 0.9977; neighbours 1 C at 1.24 Å, 1 Mg at 2.05 Å
O ×4 at 0.3242 0.5007 0.3624; neighbours 1 C at 1.24 Å, 1 Mg at 2.05 Å
O ×4 at 0.8839 0.3929 0.5333; neighbours 1 C at 1.23 Å, 1 Mg at 2.04 Å
O ×4 at 0.4388 0.3007 0.7465; neighbours 1 C at 1.27 Å, 2 Mg at 2.08 Å
O ×4 at 0.8353 0.6513 0.4371; neighbours 1 C at 1.28 Å, 2 Mg at 2.06–2.10 Å
O ×4 at 0.3469 0.5827 0.6960; neighbours 1 C at 1.27 Å, 2 Mg at 2.08–2.11 Å
O ×4 at 0.5892 0.9926 0.2199; neighbours 1 C at 1.27 Å, 2 Mg at 2.05–2.08 Å
O ×4 at 0.1024 0.6089 0.6201; neighbours 1 C at 1.23 Å, 1 Mg at 2.05 Å
O ×4 at 0.5449 0.7452 0.8886; neighbours 1 C at 1.28 Å, 2 Mg at 2.08 Å
O ×4 at 0.5505 0.4440 0.8662; neighbours 1 C at 1.24 Å, 1 Mg at 2.03 Å
O ×4 at 0.2077 0.3736 0.0968; neighbours 1 C at 1.24 Å, 1 Mg at 2.02 Å
Volume 133.9 Å³ per formula unit, formation energy -1.517 eV/atom

* * *

Crystal structures (±1.2 kcal/mol per atom)

MnH12C4N10
Space group P2_1 (No. 4), 54 atoms in the conventional cell
Cell: a = 6.082 Å, b = 13.135 Å, c = 6.252 Å, β = 90.11 °
Mn ×2; neighbours 6 N at 2.21–2.24 Å
H ×2; neighbours 1 C at 1.09 Å
H ×2; neighbours 1 C at 1.09 Å
H ×2; neighbours 1 C at 1.09 Å
H ×2; neighbours 1 C at 1.09 Å
H ×2; neighbours 1 C at 1.08 Å
H ×2; neighbours 1 C at 1.09 Å
H ×2; neighbours 1 C at 1.09 Å
H ×2; neighbours 1 C at 1.09 Å
H ×2; neighbours 1 C at 1.09 Å
H ×2; neighbours 1 C at 1.09 Å
H ×2; neighbours 1 C at 1.09 Å
H ×2; neighbours 1 C at 1.09 Å
C ×2; neighbours 3 H at 1.09 Å, 1 N at 1.49 Å
C ×2; neighbours 3 H at 1.09 Å, 1 N at 1.49 Å
C ×2; neighbours 3 H at 1.09 Å, 1 N at 1.49 Å
C ×2; neighbours 3 H at 1.08 Å, 1 N at 1.49 Å
N ×2; neighbours 1 N at 1.18 Å, 1 Mn at 2.21 Å
N ×2; neighbours 1 N at 1.17 Å, 1 Mn at 2.23 Å
N ×2; neighbours 2 N at 1.17 Å
N ×2; neighbours 1 N at 1.17 Å, 1 Mn at 2.24 Å
N ×2; neighbours 2 N at 1.18 Å
N ×2; neighbours 2 N at 1.17 Å
N ×2; neighbours 1 N at 1.18 Å, 1 Mn at 2.21 Å
N ×2; neighbours 1 N at 1.18 Å, 1 Mn at 2.22 Å
N ×2; neighbours 1 N at 1.17 Å, 1 Mn at 2.23 Å
N ×2; neighbours 4 C at 1.49 Å
Volume 249.7 Å³ per formula unit, formation energy 61 kcal/mol

MnH36C60N12
Space group P-1 (No. 2), 109 atoms in the conventional cell
Cell: a = 9.877 Å, b = 10.056 Å, c = 10.460 Å, α = 77.50 °, β = 79.97 °, γ = 79.08 °
Mn ×1; neighbours 6 N at 2.25–2.31 Å
H ×2; neighbours 1 N at 1.02 Å
H ×2; neighbours 1 N at 1.02 Å
H ×2; neighbours 1 N at 1.02 Å
H ×2; neighbours 1 N at 1.02 Å
H ×2; neighbours 1 N at 1.02 Å
H ×2; neighbours 1 N at 1.03 Å
H ×2; neighbours 1 N at 1.02 Å
H ×2; neighbours 1 N at 1.02 Å
H ×2; neighbours 1 N at 1.03 Å
H ×2; neighbours 1 N at 1.02 Å
H ×2; neighbours 1 N at 1.02 Å
H ×2; neighbours 1 N at 1.02 Å
H ×2; neighbours 1 N at 1.01 Å
H ×2; neighbours 1 N at 1.02 Å
H ×2; neighbours 1 N at 1.01 Å
H ×2; neighbours 1 N at 1.02 Å
H ×2; neighbours 1 N at 1.02 Å
H ×2; neighbours 1 N at 1.02 Å
C ×2; neighbours 3 C at 1.40–1.45 Å
C ×2; neighbours 3 C at 1.40–1.45 Å
C ×2; neighbours 3 C at 1.40–1.44 Å
C ×2; neighbours 3 C at 1.40–1.45 Å
C ×2; neighbours 3 C at 1.40–1.45 Å
C ×2; neighbours 3 C at 1.40–1.45 Å
C ×2; neighbours 3 C at 1.40–1.45 Å
C ×2; neighbours 3 C at 1.40–1.45 Å
C ×2; neighbours 3 C at 1.40–1.45 Å
C ×2; neighbours 3 C at 1.40–1.45 Å
C ×2; neighbours 3 C at 1.40–1.45 Å
C ×2; neighbours 3 C at 1.40–1.45 Å
C ×2; neighbours 3 C at 1.40–1.45 Å
C ×2; neighbours 3 C at 1.40–1.45 Å
C ×2; neighbours 3 C at 1.40–1.45 Å
C ×2; neighbours 3 C at 1.40–1.45 Å
C ×2; neighbours 3 C at 1.40–1.45 Å
C ×2; neighbours 3 C at 1.40–1.45 Å
C ×2; neighbours 3 C at 1.40–1.45 Å
C ×2; neighbours 3 C at 1.40–1.45 Å
C ×2; neighbours 3 C at 1.40–1.45 Å
C ×2; neighbours 3 C at 1.40–1.45 Å
C ×2; neighbours 3 C at 1.40–1.45 Å
C ×2; neighbours 3 C at 1.40–1.45 Å
C ×2; neighbours 3 C at 1.40–1.45 Å
C ×2; neighbours 3 C at 1.40–1.45 Å
C ×2; neighbours 3 C at 1.40–1.45 Å
C ×2; neighbours 3 C at 1.40–1.45 Å
C ×2; neighbours 3 C at 1.40–1.45 Å
C ×2; neighbours 3 C at 1.40–1.45 Å
N ×2; neighbours 3 H at 1.02 Å, 1 Mn at 2.30 Å
N ×2; neighbours 3 H at 1.02 Å, 1 Mn at 2.31 Å
N ×2; neighbours 3 H at 1.02 Å, 1 Mn at 2.25 Å
N ×2; neighbours 3 H at 1.02 Å
N ×2; neighbours 3 H at 1.01 Å
N ×2; neighbours 3 H at 1.02 Å
Volume 986.3 Å³ per formula unit, formation energy 176 kcal/mol